Relaxed crystal structures (computed, ±0.03 eV per atom)

SrLaI5
Space group P2_1/m (No. 11), 14 atoms in the conventional cell
Cell: a = 8.663 Å, b = 4.589 Å, c = 14.681 Å, β = 90.13 °
Sr ×2 at 0.0711 0.2500 0.8552; neighbours 8 I at 3.25–4.18 Å
La ×2 at 0.4218 0.7500 0.6536; neighbours 7 I at 3.16–3.38 Å
I ×2 at 0.0556 0.7500 0.6771; neighbours 1 La at 3.19 Å, 2 Sr at 3.48 Å
I ×2 at 0.1653 0.2500 0.0732; neighbours 3 Sr at 3.25–3.30 Å
I ×2 at 0.3071 0.2500 0.5117; neighbours 3 La at 3.25–3.38 Å
I ×2 at 0.3614 0.7500 0.8672; neighbours 1 La at 3.18 Å, 2 Sr at 3.41 Å
I ×2 at 0.3476 0.7500 0.2871; neighbours 2 La at 3.16 Å, 1 Sr at 4.18 Å
Volume 291.8 Å³ per formula unit, formation energy -12.51 eV per formula unit

Mo2N2O7
Space group P-1 (No. 2), 22 atoms in the conventional cell
Cell: a = 6.104 Å, b = 7.943 Å, c = 8.094 Å, α = 92.70 °, β = 101.04 °, γ = 107.74 °
Mo ×2 at 0.8071 0.9668 0.7519; neighbours 4 O at 1.69–1.90 Å
Mo ×2 at 0.7351 0.6565 0.0676; neighbours 5 O at 1.67–2.19 Å
N ×2 at 0.4085 0.4958 0.4996; neighbours 1 N at 1.10 Å
N ×2 at 0.2549 0.7689 0.7309; neighbours 1 O at 1.15 Å
O ×2 at 0.7933 0.7671 0.8678; neighbours 2 Mo at 1.87–1.92 Å
O ×2 at 0.6469 0.0795 0.8280; neighbours 1 Mo at 1.69 Å
O ×2 at 0.6943 0.9126 0.5422; neighbours 1 Mo at 1.69 Å
O ×2 at 0.9178 0.5434 0.1401; neighbours 1 Mo at 1.67 Å
O ×2 at 0.1207 0.1261 0.7951; neighbours 2 Mo at 1.87–1.90 Å
O ×2 at 0.1096 0.7705 0.6177; neighbours 1 N at 1.15 Å
O ×2 at 0.4666 0.5648 0.1293; neighbours 2 Mo at 1.76–2.19 Å
Volume 182.3 Å³ per formula unit, formation energy -13.39 eV per formula unit

MnV2O7
Space group P-1 (No. 2), 20 atoms in the conventional cell
Cell: a = 5.755 Å, b = 6.870 Å, c = 7.460 Å, α = 80.32 °, β = 86.35 °, γ = 75.47 °
Mn ×2 at 0.8823 0.6859 0.6373; neighbours 6 O at 1.62–2.45 Å
V ×2 at 0.8869 0.1535 0.7616; neighbours 4 O at 1.66–1.79 Å
V ×2 at 0.2984 0.3252 0.9182; neighbours 4 O at 1.64–1.80 Å
O ×2 at 0.6018 0.2031 0.8612; neighbours 2 V at 1.74–1.80 Å
O ×2 at 0.1123 0.1566 0.9154; neighbours 2 V at 1.77–1.79 Å
O ×2 at 0.9097 0.3378 0.5863; neighbours 1 V at 1.68 Å, 2 Mn at 2.00–2.45 Å
O ×2 at 0.9537 0.9319 0.6867; neighbours 1 V at 1.66 Å, 1 Mn at 1.93 Å
O ×2 at 0.1875 0.5313 0.7735; neighbours 1 V at 1.64 Å, 1 Mn at 2.04 Å
O ×2 at 0.2820 0.3815 0.1287; neighbours 1 V at 1.67 Å, 1 Mn at 1.97 Å
O ×2 at 0.6370 0.7489 0.5223; neighbours 1 Mn at 1.62 Å
Volume 140.7 Å³ per formula unit, formation energy -20.04 eV per formula unit